# Crystal structure (computed, ±0.03 eV per atom)

GdLu3S6
Space group P2_1/m (No. 11), 20 atoms in the conventional cell
Cell: a = 10.811 Å, b = 3.865 Å, c = 11.069 Å, β = 108.90 °
Gd ×2 at 0.4527 0.2500 0.8058; neighbours 8 S at 2.81–2.96 Å
Lu ×2 at 0.9375 0.7500 0.3325; neighbours 6 S at 2.61–2.70 Å
Lu ×2 at 0.1815 0.7500 0.0015; neighbours 7 S at 2.63–2.85 Å
Lu ×2 at 0.3390 0.2500 0.4145; neighbours 6 S at 2.59–2.71 Å
S ×2 at 0.6157 0.7500 0.9642; neighbours 3 Gd at 2.81–2.87 Å, 2 Lu at 2.85 Å
S ×2 at 0.9788 0.7500 0.1132; neighbours 4 Lu at 2.61–2.84 Å
S ×2 at 0.3052 0.7500 0.2506; neighbours 3 Lu at 2.59–2.65 Å, 1 Gd at 2.88 Å
S ×2 at 0.2393 0.7500 0.7737; neighbours 3 Lu at 2.70–2.79 Å, 2 Gd at 2.94 Å
S ×2 at 0.5820 0.2500 0.4048; neighbours 3 Lu at 2.66–2.71 Å, 2 Gd at 2.96 Å
S ×2 at 0.1051 0.2500 0.4400; neighbours 4 Lu at 2.63–2.70 Å
Volume 218.7 Å³ per formula unit, formation energy -23.72 eV per formula unit